# Relaxed crystal structures (computed, ±1.5 kcal/mol per atom)

### Na3NpH6O8
Space group P2_1/c (No. 14), 36 atoms in the conventional cell
Cell: a = 7.782 Å, b = 7.731 Å, c = 6.777 Å, β = 112.68 °
Na ×2 at 0.0000 0.5000 0.5000; neighbours 6 O at 2.30–2.54 Å
Na ×4 at 0.3589 0.6774 0.4017; neighbours 6 O at 2.35–2.68 Å
Np ×2 at 0.0000 0.5000 0.0000; neighbours 6 O at 1.89–2.34 Å
H ×4 at 0.2093 0.2867 0.8387; neighbours 1 O at 0.98 Å
H ×4 at 0.3809 0.4979 0.7902; neighbours 1 O at 0.99 Å
H ×4 at 0.5876 0.5711 0.8789; neighbours 1 O at 0.98 Å
O ×4 at 0.1585 0.4391 0.2828; neighbours 1 Np at 1.90 Å, 2 Na at 2.30–2.35 Å
O ×4 at 0.8769 0.2845 0.9582; neighbours 1 Np at 1.89 Å, 3 Na at 2.37–2.51 Å
O ×4 at 0.2245 0.4099 0.8711; neighbours 1 H at 0.98 Å, 1 Np at 2.34 Å, 1 Na at 2.54 Å
O ×4 at 0.4730 0.5614 0.7490; neighbours 2 H at 0.98 Å, 3 Na at 2.35–2.68 Å
Volume 188.1 Å³ per formula unit, formation energy -733 kcal/mol

---

### U2H4SiO10
Space group Fddd (No. 70), 136 atoms in the conventional cell, origin choice 2
Cell: a = 8.113 Å, b = 11.290 Å, c = 18.665 Å
U ×16 at 0.1250 0.6250 0.4561; neighbours 7 O at 1.79–2.42 Å
Si ×8 at 0.8750 0.3750 0.3750; neighbours 4 O at 1.63 Å
H ×32 at 0.0371 0.0939 0.4516; neighbours 1 O at 0.97 Å
O ×32 at 0.0615 0.2897 0.5450; neighbours 1 U at 1.79 Å
O ×32 at 0.2264 0.5440 0.6821; neighbours 1 Si at 1.63 Å, 2 U at 2.30–2.42 Å
O ×16 at 0.8750 0.8750 0.5780; neighbours 2 H at 0.97 Å, 1 U at 2.39 Å
Volume 213.7 Å³ per formula unit, formation energy -972 kcal/mol

---

### Li8HfO6
Space group R-3 (No. 148), 45 atoms in the conventional cell
Cell: a = 5.434 Å, c = 15.304 Å
Li ×18 at 0.9814 0.6248 0.1218; neighbours 4 O at 1.87–1.99 Å
Li ×6 at 0.3333 0.6667 0.0111; neighbours 6 O at 2.13–2.38 Å
Hf ×3 at 0.6667 0.3333 0.3333; neighbours 6 O at 2.10 Å
O ×18 at 0.9828 0.6386 0.2520; neighbours 6 Li at 1.87–2.38 Å, 1 Hf at 2.10 Å
Volume 130.5 Å³ per formula unit, formation energy -860 kcal/mol

---

### K3CrF3
Space group Cm (No. 8), 14 atoms in the conventional cell
Cell: a = 11.116 Å, b = 5.216 Å, c = 6.440 Å, β = 123.15 °
K ×2 at 0.2272 0.5000 0.2506; neighbours 4 F at 2.52–2.71 Å
K ×2 at 0.4688 0.0000 0.5457; neighbours 4 F at 2.69–2.77 Å
K ×2 at 0.7166 0.5000 0.8015; neighbours 4 F at 2.55–2.70 Å
Cr ×2 at 0.4741 0.5000 0.0342; neighbours 3 F at 2.00–2.20 Å
F ×2 at 0.7596 0.0000 0.8624; neighbours 1 Cr at 2.01 Å, 4 K at 2.64–2.72 Å
F ×2 at 0.4553 0.5000 0.6760; neighbours 1 Cr at 2.20 Å, 4 K at 2.52–2.77 Å
F ×2 at 0.1867 0.0000 0.1896; neighbours 1 Cr at 2.00 Å, 4 K at 2.64–2.70 Å
Volume 156.3 Å³ per formula unit, formation energy -327 kcal/mol


# Relaxed crystal structures (±1.2 kcal/mol per atom)

LiHo2Ga
Space group Fm-3m (No. 225), 16 atoms in the conventional cell
Cell: a = 7.098 Å
Li ×4 at 0.0000 0.5000 0.0000; neighbours 8 Ho at 3.07 Å
Ho ×8 at 0.2500 0.7500 0.2500; neighbours 4 Ga at 3.07 Å, 4 Li at 3.07 Å, 6 Ho at 3.55 Å
Ga ×4 at 0.5000 0.5000 0.0000; neighbours 8 Ho at 3.07 Å
Volume 89.4 Å³ per formula unit, formation energy -33 kcal/mol
Same arrangement of atoms: Yb2AgPb, LiEr2Au, Na2CdHg, Y2ZnHg

---

K3TmSi2O7
Space group P6_3/mcm (No. 193), 78 atoms in the conventional cell
Cell: a = 9.767 Å, c = 14.239 Å
K ×2 at 0.0000 0.0000 0.0000; neighbours 6 O at 2.72 Å
K ×12 at 0.0000 0.6682 0.5910; neighbours 9 O at 2.72–3.39 Å
K ×4 at 0.6667 0.3333 0.2500; neighbours 9 O at 2.88–2.95 Å
Tm ×2 at 0.0000 0.0000 0.2500; neighbours 6 O at 2.25 Å
Tm ×4 at 0.6667 0.3333 0.5000; neighbours 6 O at 2.21 Å
Si ×12 at 0.6580 0.0000 0.3573; neighbours 4 O at 1.61–1.66 Å
O ×6 at 0.0000 0.5905 0.2500; neighbours 2 Si at 1.66 Å, 4 K at 2.95–3.39 Å
O ×12 at 0.8234 0.0000 0.3520; neighbours 1 Si at 1.62 Å, 1 Tm at 2.25 Å, 3 K at 2.72–2.92 Å
O ×24 at 0.8435 0.5219 0.4087; neighbours 1 Si at 1.61 Å, 1 Tm at 2.21 Å, 4 K at 2.72–2.99 Å
Volume 196.0 Å³ per formula unit, formation energy -917 kcal/mol
Same arrangement of atoms: K3GdSi2O7, K3ErSi2O7, K3SmSi2O7, K3HoSi2O7

---

BaCeEuNbO6
Space group F-43m (No. 216), 40 atoms in the conventional cell
Cell: a = 8.548 Å
Ba ×4 at 0.7500 0.2500 0.7500; neighbours 12 O at 3.03 Å
Ce ×4 at 0.0000 0.5000 0.0000; neighbours 6 O at 2.30 Å
Eu ×4 at 0.2500 0.7500 0.2500; neighbours 12 O at 3.03 Å
Nb ×4 at 0.0000 0.0000 0.0000; neighbours 6 O at 1.98 Å
O ×24 at 0.7686 0.0000 0.0000; neighbours 1 Nb at 1.98 Å, 1 Ce at 2.30 Å, 2 Eu at 3.03 Å, 2 Ba at 3.03 Å
Volume 156.2 Å³ per formula unit, formation energy -752 kcal/mol
Same arrangement of atoms: BaEuBiTiO6, NaLaInNbO6, SrEuInHfO6, NaLaDyFeO6

---

Na2Bi21O42
Space group P1 (No. 1), 65 atoms in the conventional cell
Cell: a = 7.715 Å, b = 10.971 Å, c = 13.480 Å, α = 112.86 °, β = 106.20 °, γ = 91.52 °
Na: neighbours 7 to 8 O at 2.31–3.05 Å
Bi: neighbours 5 to 7 O at 2.02–2.92 Å
O: neighbours 2 to 4 Bi at 2.02–2.92 Å, 0 to 1 Na at 2.31–3.05 Å
Volume 997.8 Å³ per formula unit, formation energy -1518 kcal/mol

---

KH9O5
Space group P2_1/c (No. 14), 60 atoms in the conventional cell
Cell: a = 6.985 Å, b = 11.199 Å, c = 7.053 Å, β = 98.36 °
K ×4 at 0.0771 0.8412 0.6477; neighbours 8 O at 2.71–3.30 Å
H ×4 at 0.5469 0.9120 0.3751; neighbours 1 O at 0.99 Å
H ×4 at 0.6035 0.9112 0.5985; neighbours 1 O at 0.99 Å
H ×4 at 0.4333 0.7558 0.9858; neighbours 1 O at 0.97 Å
H ×4 at 0.3698 0.8776 0.0701; neighbours 1 O at 0.99 Å
H ×4 at 0.7486 0.8958 0.8914; neighbours 1 O at 0.99 Å
H ×4 at 0.8290 0.0523 0.7586; neighbours 1 O at 0.97 Å
H ×4 at 0.0324 0.1013 0.8388; neighbours 1 O at 0.97 Å
H ×4 at 0.4873 0.5406 0.3479; neighbours 1 O at 0.96 Å
H ×4 at 0.7541 0.7374 0.4516; neighbours 1 O at 0.98 Å
O ×4 at 0.6116 0.8626 0.4826; neighbours 2 H at 0.99 Å, 1 K at 3.30 Å
O ×4 at 0.3281 0.8137 0.9765; neighbours 2 H at 0.97 Å, 2 K at 2.71–2.86 Å
O ×4 at 0.9541 0.0721 0.7223; neighbours 2 H at 0.97 Å, 3 K at 2.76–3.17 Å
O ×4 at 0.8380 0.8317 0.9436; neighbours 2 H at 0.98 Å, 2 K at 2.81–2.86 Å
O ×4 at 0.5845 0.0001 0.7880; neighbours 1 H at 0.96 Å
Volume 136.5 Å³ per formula unit, formation energy -424 kcal/mol

---

NaCu3F7
Space group C2/c (No. 15), 44 atoms in the conventional cell
Cell: a = 12.054 Å, b = 7.280 Å, c = 6.877 Å, β = 120.77 °
Na ×4 at 0.0000 0.5000 0.0000; neighbours 8 F at 2.34–2.82 Å
Cu ×4 at 0.2500 0.2500 0.5000; neighbours 6 F at 1.89–2.29 Å
Cu ×4 at 0.5000 0.5000 0.5000; neighbours 6 F at 1.89–2.31 Å
Cu ×4 at 0.7500 0.2500 0.5000; neighbours 4 F at 1.86–1.94 Å
F ×4 at 0.0000 0.1067 0.7500; neighbours 2 Cu at 1.89 Å
F ×8 at 0.1557 0.4660 0.8967; neighbours 2 Cu at 1.86–2.29 Å, 2 Na at 2.34–2.41 Å
F ×8 at 0.8283 0.8000 0.8192; neighbours 3 Cu at 1.93–2.31 Å, 1 Na at 2.82 Å
F ×8 at 0.0960 0.7951 0.0004; neighbours 2 Cu at 1.89 Å, 1 Na at 2.44 Å
Volume 129.6 Å³ per formula unit, formation energy -527 kcal/mol